# Lowest-energy products of mixtures of solids, 0 K (computed, from a machine-learned potential)

BeF2 + Mn: no products of lower energy found

9 Er2O3 + 5 Sb2O3 ⟶ 4 Sb + 6 Er3SbO7
Formation energies (eV): Er2O3 -19.686; Sb2O3 -7.408; Sb 0.000; Er3SbO7 -36.641.
ΔE = 4×(0.000) + 6×(-36.641) − 9×(-19.686) − 5×(-7.408) ≈ -5.63 ± 0.8 eV

3 PbF2 + 2 AlF3 ⟶ Pb3Al2F12
Formation energies (eV): PbF2 -6.965; AlF3 -15.703; Pb3Al2F12 -52.660.
ΔE = 1×(-52.660) − 3×(-6.965) − 2×(-15.703) ≈ -0.36 ± 0.12 eV

NiI2 + PmI3: no products of lower energy found

* * *

# Solid-state reactions, energies at 0 K

2 BeF2 + ZrS2 -> 2 BeS + ZrF4   140 ± 20 kJ/mol
2 Rb2O + ZrSe2 -> 2 Rb2Se + ZrO2   -735 ± 30 kJ/mol
3 MgBr2 + Gd2O3 -> 3 MgO + 2 GdBr3   -57 ± 20 kJ/mol
2 LiCl + Cs2Te -> Li2Te + 2 CsCl   -61 ± 20 kJ/mol
2 Lu2Te3 + 3 ZrO2 -> 2 Lu2O3 + 3 ZrTe2   95 ± 60 kJ/mol
3 CdF2 + 2 NdCl3 -> 3 CdCl2 + 2 NdF3   -390 ± 12 kJ/mol
Na2S + CdCl2 -> 2 NaCl + CdS   -214 ± 13 kJ/mol
2 LiCl + Rb2O -> Li2O + 2 RbCl   -329 ± 11 kJ/mol